Crystal structures (calculated, ±0.05 eV per atom)

### K6Al4H4BSi6ClO24
Space group P-42_1c (No. 114), 92 atoms in the conventional cell
Cell: a = 9.793 Å, c = 13.003 Å
K ×4 at 0.5000 0.5000 0.7487
K ×8 at 0.7151 0.7224 0.5618
Al ×8 at 0.8915 0.6585 0.8144
Si ×8 at 0.6585 0.8882 0.8057
Si ×4 at 0.0000 0.5000 0.5078
B ×2 at 0.5000 0.5000 0.0000
H ×8 at 0.6908 0.5015 0.0562
Cl ×2 at 0.5000 0.5000 0.5000
O ×8 at 0.7998 0.8084 0.8171
O ×8 at 0.9082 0.6010 0.9404
O ×8 at 0.5876 0.8946 0.9206
O ×8 at 0.5572 0.8075 0.7291
O ×8 at 0.8126 0.5428 0.7313
O ×8 at 0.9424 0.8891 0.5638
Volume 623.6 Å³ per formula unit, formation energy -130.34 eV per formula unit

---

### PrPdGe
Space group Pnma (No. 62), 36 atoms in the conventional cell
Cell: a = 21.616 Å, b = 4.459 Å, c = 7.608 Å
Pr ×4 at 0.3332 0.2500 0.7118
Pr ×4 at 0.1664 0.2500 0.7949
Pr ×4 at 0.0017 0.2500 0.7144
Ge ×4 at 0.0702 0.2500 0.0908
Ge ×4 at 0.2697 0.2500 0.0888
Ge ×4 at 0.3966 0.2500 0.0886
Pd ×4 at 0.2373 0.2500 0.4203
Pd ×4 at 0.4350 0.2500 0.4181
Pd ×4 at 0.0938 0.2500 0.4220
Volume 61.1 Å³ per formula unit, formation energy -3.16 eV per formula unit

---

### Li4Mn4Cr3Ti2O18
Space group Pbam (No. 55), 62 atoms in the conventional cell
Cell: a = 8.936 Å, b = 24.204 Å, c = 2.856 Å
Li ×4 at 0.6842 0.4927 0.0000
Li ×4 at 0.6523 0.7070 0.0000
Ti ×4 at 0.4724 0.6051 0.0000
Mn ×4 at 0.4729 0.8125 0.0000
Mn ×4 at 0.6683 0.0839 0.5000
Cr ×2 at 0.5000 0.0000 0.0000
Cr ×4 at 0.6892 0.3071 0.5000
O ×4 at 0.4724 0.9187 0.0000
O ×4 at 0.5693 0.4437 0.5000
O ×4 at 0.5198 0.6616 0.5000
O ×4 at 0.6554 0.1609 0.5000
O ×4 at 0.6587 0.2569 0.0000
O ×4 at 0.6518 0.0049 0.5000
O ×4 at 0.5979 0.7880 0.5000
O ×4 at 0.7175 0.3607 0.0000
O ×4 at 0.6911 0.5804 0.0000
Volume 308.9 Å³ per formula unit, formation energy -72.62 eV per formula unit

---

### VCl4
Space group P2_1/c (No. 14), 20 atoms in the conventional cell
Cell: a = 9.516 Å, b = 6.257 Å, c = 9.458 Å, β = 102.64 °
V ×4 at 0.2493 0.0808 0.8650
Cl ×4 at 0.3120 0.4019 0.9217
Cl ×4 at 0.1900 0.9210 0.0423
Cl ×4 at 0.4271 0.9295 0.8022
Cl ×4 at 0.0661 0.0674 0.6891
Volume 137.4 Å³ per formula unit, formation energy -6.19 eV per formula unit

---

### Na4Sc3NbP6O24
Space group P1 (No. 1), 114 atoms in the conventional cell
Cell: a = 8.801 Å, b = 8.818 Å, c = 22.096 Å, α = 90.02 °, β = 90.10 °, γ = 119.93 °
Na: neighbours 5 to 8 O at 2.31–3.04 Å
Sc: neighbours 6 O at 1.98–2.20 Å
Nb: neighbours 6 O at 1.92–2.01 Å
P: neighbours 4 O at 1.49–1.58 Å
O: neighbours 1 P at 1.49–1.58 Å, 0 to 1 Sc at 1.98–2.20 Å, 0 to 3 Na at 2.31–3.04 Å, 0 to 1 Nb at 1.92–2.01 Å
Volume 495.4 Å³ per formula unit, formation energy -111.67 eV per formula unit

---

### CaCdSn
Space group F-43m (No. 216), 12 atoms in the conventional cell
Cell: a = 6.896 Å
Ca ×4 at 0.2500 0.7500 0.7500
Cd ×4 at 0.5000 0.5000 0.5000
Sn ×4 at 0.7500 0.7500 0.7500
Volume 82.0 Å³ per formula unit, formation energy -1.29 eV per formula unit
Same arrangement of atoms: TaRuAs, ZrPtPb, RuPbTe, NbCoSb

---

### Mn3O2F6
Space group Pc (No. 7), 22 atoms in the conventional cell
Cell: a = 5.374 Å, b = 4.691 Å, c = 9.761 Å, β = 94.16 °
Mn ×2 at 0.4887 0.7314 0.4992
Mn ×2 at 0.7466 0.2334 0.7451
Mn ×2 at 0.2641 0.7253 0.7550
O ×2 at 0.5115 0.0956 0.1718
O ×2 at 0.4716 0.5650 0.3205
F ×2 at 0.7064 0.5966 0.0781
F ×2 at 0.3038 0.0835 0.4155
F ×2 at 0.2125 0.4472 0.0835
F ×2 at 0.7731 0.9155 0.4219
F ×2 at 0.0280 0.9883 0.1924
F ×2 at 0.9937 0.4674 0.3169
Volume 122.7 Å³ per formula unit, formation energy -26.27 eV per formula unit

---

### CoH8C4N3O6
Space group Pna2_1 (No. 33), 88 atoms in the conventional cell
Cell: a = 8.066 Å, b = 8.741 Å, c = 11.667 Å
Co ×4 at 0.9702 0.0002 0.7562
H ×4 at 0.6311 0.8154 0.7762
H ×4 at 0.2974 0.7655 0.1815
H ×4 at 0.9044 0.6727 0.9139
H ×4 at 0.0772 0.6776 0.0783
H ×4 at 0.8048 0.4956 0.8834
H ×4 at 0.1687 0.4996 0.1198
H ×4 at 0.9532 0.0644 0.0071
H ×4 at 0.0860 0.2826 0.0263
C ×4 at 0.9889 0.4873 0.9996
C ×4 at 0.7179 0.7505 0.7226
C ×4 at 0.3010 0.7730 0.2755
C ×4 at 0.9874 0.9435 0.0059
N ×4 at 0.9742 0.3311 0.0060
N ×4 at 0.8902 0.5581 0.9267
N ×4 at 0.0894 0.5615 0.0692
O ×4 at 0.8442 0.8169 0.6850
O ×4 at 0.2325 0.8855 0.3221
O ×4 at 0.6860 0.6115 0.7032
O ×4 at 0.3752 0.6678 0.3288
O ×4 at 0.9836 0.8744 0.9112
O ×4 at 0.0270 0.8799 0.0991
Volume 205.6 Å³ per formula unit, formation energy -14.09 eV per formula unit

* * *

Crystal structures (±0.05 eV/atom)

### Ca2H7B5O13
Space group P2_1/c (No. 14), 108 atoms in the conventional cell
Cell: a = 11.533 Å, b = 6.947 Å, c = 12.259 Å, β = 110.58 °
Ca ×4 at 0.4913 0.7571 0.9202; neighbours 8 O at 2.36–2.67 Å
Ca ×4 at 0.1916 0.2432 0.1218; neighbours 8 O at 2.37–2.58 Å
B ×4 at 0.2502 0.7467 0.1461; neighbours 4 O at 1.44–1.50 Å
B ×4 at 0.4823 0.7264 0.1719; neighbours 4 O at 1.46–1.51 Å
B ×4 at 0.3162 0.5343 0.0200; neighbours 4 O at 1.44–1.51 Å
B ×4 at 0.1962 0.2842 0.8735; neighbours 4 O at 1.46–1.48 Å
B ×4 at 0.2094 0.6212 0.8102; neighbours 3 O at 1.36–1.37 Å
H ×4 at 0.0120 0.2262 0.8524; neighbours 1 O at 0.97 Å
H ×4 at 0.1840 0.9995 0.8021; neighbours 1 O at 0.97 Å
H ×4 at 0.2310 0.9013 0.0006; neighbours 1 O at 0.97 Å
H ×4 at 0.6128 0.8911 0.1429; neighbours 1 O at 0.98 Å
H ×4 at 0.5966 0.5322 0.2792; neighbours 1 O at 0.98 Å
H ×4 at 0.9277 0.2683 0.0420; neighbours 1 O at 0.97 Å
H ×4 at 0.9652 0.4705 0.0922; neighbours 1 O at 0.97 Å
O ×4 at 0.1793 0.7578 0.7244; neighbours 2 B at 1.37–1.46 Å
O ×4 at 0.1984 0.9105 0.0630; neighbours 1 H at 0.97 Å, 1 B at 1.50 Å, 1 Ca at 2.43 Å
O ×4 at 0.2356 0.5665 0.0852; neighbours 2 B at 1.44 Å, 1 Ca at 2.38 Å
O ×4 at 0.3829 0.7860 0.2131; neighbours 2 B at 1.47–1.49 Å, 1 Ca at 2.42 Å
O ×4 at 0.5216 0.8930 0.1136; neighbours 1 H at 0.98 Å, 1 B at 1.51 Å, 2 Ca at 2.46 Å
O ×4 at 0.5911 0.6735 0.2753; neighbours 1 H at 0.98 Å, 1 B at 1.48 Å, 2 Ca at 2.43–2.48 Å
O ×4 at 0.4468 0.5656 0.0902; neighbours 2 B at 1.46 Å, 2 Ca at 2.37–2.67 Å
O ×4 at 0.2872 0.6726 0.9194; neighbours 2 B at 1.37–1.51 Å, 1 Ca at 2.42 Å
O ×4 at 0.3014 0.3349 0.9782; neighbours 2 B at 1.47 Å, 2 Ca at 2.36–2.58 Å
O ×4 at 0.2313 0.1176 0.8184; neighbours 1 H at 0.97 Å, 1 B at 1.47 Å, 1 Ca at 2.49 Å
O ×4 at 0.0908 0.2564 0.9117; neighbours 1 H at 0.97 Å, 1 B at 1.46 Å, 1 Ca at 2.43 Å
O ×4 at 0.1695 0.4375 0.7842; neighbours 2 B at 1.36–1.48 Å, 1 Ca at 2.44 Å
O ×4 at 0.9886 0.3359 0.1061; neighbours 2 H at 0.97 Å, 1 Ca at 2.37 Å
Volume 229.9 Å³ per formula unit, formation energy -2.296 eV/atom

### Li9Co5Mn2O16
Space group P1 (No. 1), 32 atoms in the conventional cell
Cell: a = 5.695 Å, b = 6.339 Å, c = 7.425 Å, α = 89.82 °, β = 79.10 °, γ = 75.91 °
Li ×1 at 0.5001 0.9953 0.0031; neighbours 6 O at 1.99–2.12 Å
Li ×1 at 0.2502 0.2499 0.7432; neighbours 6 O at 1.97–2.13 Å
Li ×1 at 0.8836 0.6311 0.8647; neighbours 6 O at 2.02–2.16 Å
Li ×1 at 0.6250 0.8678 0.6136; neighbours 6 O at 2.03–2.21 Å
Li ×1 at 0.0067 0.5145 0.5037; neighbours 6 O at 2.01–2.20 Å
Li ×1 at 0.3689 0.1132 0.3828; neighbours 6 O at 2.01–2.18 Å
Li ×1 at 0.1247 0.3801 0.1323; neighbours 6 O at 2.05–2.15 Å
Li ×1 at 0.7457 0.7468 0.2584; neighbours 6 O at 1.95–2.13 Å
Li ×1 at 0.1293 0.8670 0.6186; neighbours 6 O at 1.96–2.07 Å
Mn ×1 at 0.0046 0.9967 0.9977; neighbours 6 O at 1.84–1.94 Å
Mn ×1 at 0.7529 0.2477 0.7456; neighbours 6 O at 1.85–1.94 Å
Co ×1 at 0.4973 0.5027 0.5003; neighbours 6 O at 1.89–1.96 Å
Co ×1 at 0.2495 0.7507 0.2527; neighbours 6 O at 1.88–1.96 Å
Co ×1 at 0.8747 0.1232 0.3766; neighbours 6 O at 1.89–1.92 Å
Co ×1 at 0.6246 0.3762 0.1255; neighbours 6 O at 1.90–1.94 Å
Co ×1 at 0.3733 0.6265 0.8739; neighbours 6 O at 1.89–1.93 Å
O ×1 at 0.1673 0.0531 0.1908; neighbours 2 Co at 1.91–1.94 Å, 1 Mn at 1.93 Å, 3 Li at 2.08 Å
O ×1 at 0.9228 0.2990 0.9374; neighbours 2 Mn at 1.93 Å, 1 Co at 1.94 Å, 3 Li at 2.09–2.15 Å
O ×1 at 0.5451 0.6726 0.0644; neighbours 3 Co at 1.90–1.93 Å, 3 Li at 2.06–2.16 Å
O ×1 at 0.2975 0.9315 0.8292; neighbours 1 Mn at 1.84 Å, 1 Co at 1.92 Å, 4 Li at 1.99–2.17 Å
O ×1 at 0.6691 0.5507 0.6916; neighbours 2 Co at 1.91–1.93 Å, 1 Mn at 1.92 Å, 3 Li at 2.06–2.11 Å
O ×1 at 0.0340 0.1944 0.5649; neighbours 1 Mn at 1.85 Å, 1 Co at 1.91 Å, 4 Li at 2.05–2.07 Å
O ×1 at 0.7936 0.4229 0.3129; neighbours 3 Co at 1.90–1.93 Å, 3 Li at 2.05–2.20 Å
O ×1 at 0.4320 0.7940 0.4299; neighbours 2 Co at 1.88 Å, 4 Li at 1.95–2.03 Å
O ×1 at 0.8154 0.9586 0.8226; neighbours 2 Mn at 1.89 Å, 4 Li at 1.99–2.21 Å
O ×1 at 0.5810 0.1959 0.5629; neighbours 1 Mn at 1.89 Å, 2 Co at 1.92–1.96 Å, 3 Li at 2.05–2.11 Å
O ×1 at 0.2117 0.5601 0.6892; neighbours 2 Co at 1.89 Å, 4 Li at 1.97–2.03 Å
O ×1 at 0.9477 0.8236 0.4249; neighbours 2 Co at 1.89 Å, 4 Li at 1.98–2.05 Å
O ×1 at 0.3335 0.4513 0.3092; neighbours 3 Co at 1.90 Å, 3 Li at 2.05–2.18 Å
O ×1 at 0.7059 0.0752 0.1854; neighbours 2 Co at 1.92 Å, 1 Mn at 1.94 Å, 3 Li at 2.09–2.15 Å
O ×1 at 0.4554 0.3264 0.9346; neighbours 2 Co at 1.92 Å, 1 Mn at 1.94 Å, 3 Li at 2.11–2.13 Å
O ×1 at 0.0769 0.7013 0.0575; neighbours 1 Mn at 1.89 Å, 2 Co at 1.92–1.96 Å, 3 Li at 2.07–2.13 Å
Volume 255.1 Å³ per formula unit, formation energy -1.906 eV/atom

### SmCu2Sn2
Space group P4/nmm (No. 129), 10 atoms in the conventional cell, origin choice 2
Cell: a = 4.353 Å, c = 10.631 Å
Sm ×2 at 0.2500 0.2500 0.2396; neighbours 9 Sn at 3.30–3.91 Å, 8 Cu at 3.34 Å, 4 Sm at 4.35 Å
Cu ×2 at 0.2500 0.7500 0.0000; neighbours 4 Sn at 2.57 Å, 4 Cu at 3.08 Å, 4 Sm at 3.35 Å
Cu ×2 at 0.2500 0.2500 0.6384; neighbours 5 Sn at 2.48–2.63 Å, 4 Sm at 3.34 Å
Sn ×2 at 0.2500 0.7500 0.5000; neighbours 4 Cu at 2.63 Å, 4 Sn at 3.08 Å, 4 Sm at 3.52 Å
Sn ×2 at 0.2500 0.2500 0.8714; neighbours 5 Cu at 2.48–2.57 Å, 5 Sm at 3.30–3.91 Å
Volume 100.7 Å³ per formula unit, formation energy -0.512 eV/atom